# Crystal structures (calculated, from a machine-learned potential, ±0.03 eV/atom)

### Dy2O3
Space group Ia-3 (No. 206), 80 atoms in the conventional cell
Cell: a = 10.599 Å
Dy ×24 at 0.5000 0.7500 0.9683; neighbours 6 O at 2.24–2.33 Å
Dy ×8 at 0.2500 0.7500 0.7500; neighbours 6 O at 2.28 Å
O ×48 at 0.6512 0.3799 0.1096; neighbours 4 Dy at 2.24–2.33 Å
Volume 74.4 Å³ per formula unit, formation energy -3.879 eV/atom

### Na2ZnTi3Si2S4O24
Space group P1 (No. 1), 108 atoms in the conventional cell
Cell: a = 8.514 Å, b = 8.528 Å, c = 21.861 Å, α = 89.99 °, β = 89.55 °, γ = 60.17 °
Na: neighbours 6 to 7 O at 2.21–2.90 Å
Ti: neighbours 6 O at 1.71–2.26 Å
Zn: neighbours 5 to 6 O at 1.89–2.21 Å
Si: neighbours 4 O at 1.56–1.71 Å
S: neighbours 4 O at 1.43–1.52 Å
O: neighbours 0 to 1 S at 1.43–1.52 Å, 0 to 1 Ti at 1.71–2.26 Å, 0 to 1 Si at 1.56–1.71 Å, 0 to 1 Zn at 1.89–2.21 Å, 0 to 1 Na at 2.21–2.90 Å
Volume 458.9 Å³ per formula unit, formation energy -2.318 eV/atom